Relaxed crystal structures (calculated, machine-learned potential, ±0.03 eV per atom)

Li7Co3Mn2O12
Space group P1 (No. 1), 24 atoms in the conventional cell
Cell: a = 4.955 Å, b = 5.621 Å, c = 7.419 Å, α = 79.08 °, β = 71.11 °, γ = 89.87 °
Li ×1; neighbours 6 O at 1.97–2.18 Å
Li ×1; neighbours 6 O at 1.99–2.19 Å
Li ×1; neighbours 6 O at 1.97–2.13 Å
Li ×1; neighbours 6 O at 1.98–2.16 Å
Li ×1; neighbours 6 O at 1.97–2.20 Å
Li ×1; neighbours 6 O at 1.97–2.13 Å
Li ×1; neighbours 6 O at 1.99–2.07 Å
Mn ×1; neighbours 6 O at 1.86–1.94 Å
Mn ×1; neighbours 6 O at 1.87–1.94 Å
Co ×1; neighbours 6 O at 1.89–1.94 Å
Co ×1; neighbours 6 O at 1.91–1.93 Å
Co ×1; neighbours 6 O at 1.90–1.93 Å
O ×1; neighbours 2 Co at 1.91 Å, 1 Mn at 1.93 Å, 3 Li at 2.11–2.18 Å
O ×1; neighbours 1 Mn at 1.86 Å, 1 Co at 1.92 Å, 4 Li at 1.97–2.07 Å
O ×1; neighbours 3 Co at 1.91–1.93 Å, 3 Li at 2.07–2.11 Å
O ×1; neighbours 2 Mn at 1.93 Å, 1 Co at 1.93 Å, 3 Li at 2.11–2.19 Å
O ×1; neighbours 1 Mn at 1.89 Å, 1 Co at 1.91 Å, 4 Li at 1.97–2.07 Å
O ×1; neighbours 1 Mn at 1.87 Å, 1 Co at 1.91 Å, 4 Li at 1.98–2.11 Å
O ×1; neighbours 1 Mn at 1.89 Å, 1 Co at 1.92 Å, 4 Li at 1.97–2.09 Å
O ×1; neighbours 1 Mn at 1.89 Å, 2 Co at 1.92 Å, 3 Li at 2.12 Å
O ×1; neighbours 2 Mn at 1.87–1.94 Å, 4 Li at 2.00–2.16 Å
O ×1; neighbours 2 Co at 1.89 Å, 4 Li at 1.97–1.99 Å
O ×1; neighbours 1 Mn at 1.90 Å, 2 Co at 1.91–1.94 Å, 3 Li at 2.08–2.20 Å
O ×1; neighbours 2 Co at 1.92 Å, 1 Mn at 1.94 Å, 3 Li at 2.06–2.18 Å
Volume 191.6 Å³ per formula unit, formation energy -47.12 eV per formula unit

Li2CoMnO4
Space group C2/m (No. 12), 32 atoms in the conventional cell
Cell: a = 5.052 Å, b = 2.809 Å, c = 19.049 Å, β = 97.35 °
Li ×4; neighbours 6 O at 2.06–2.16 Å
Li ×2; neighbours 6 O at 2.10 Å
Li ×2; neighbours 6 O at 2.08–2.15 Å
Mn ×4; neighbours 6 O at 1.92–2.20 Å, 2 Mn at 2.81 Å
Co ×4; neighbours 6 O at 1.92–1.95 Å
O ×4; neighbours 3 Mn at 1.92–2.20 Å, 3 Li at 2.10 Å
O ×4; neighbours 3 Mn at 1.92–2.19 Å, 3 Li at 2.10 Å
O ×4; neighbours 3 Co at 1.92–1.95 Å, 3 Li at 2.08–2.15 Å
O ×4; neighbours 3 Co at 1.92–1.95 Å, 3 Li at 2.06–2.16 Å
Volume 67.0 Å³ per formula unit, formation energy -15.71 eV per formula unit

Li4Co2MnO7
Space group Cm (No. 8), 56 atoms in the conventional cell
Cell: a = 14.787 Å, b = 2.811 Å, c = 12.381 Å, β = 117.86 °
Li ×2; neighbours 6 O at 2.00–2.11 Å
Li ×2; neighbours 5 O at 1.89–2.30 Å
Li ×2; neighbours 6 O at 1.89–2.21 Å
Li ×2; neighbours 6 O at 1.90–2.21 Å
Li ×2; neighbours 6 O at 1.91–2.19 Å
Li ×2; neighbours 6 O at 1.93–2.30 Å
Li ×2; neighbours 6 O at 1.88–2.45 Å
Li ×2; neighbours 6 O at 1.99–2.11 Å
Mn ×2; neighbours 6 O at 1.88–1.93 Å, 2 Mn at 2.81 Å
Mn ×2; neighbours 6 O at 1.85–1.95 Å, 2 Mn at 2.81 Å
Co ×2; neighbours 6 O at 1.87–1.97 Å
Co ×2; neighbours 6 O at 1.91 Å
Co ×2; neighbours 6 O at 1.84–2.06 Å
Co ×2; neighbours 6 O at 1.81–2.00 Å
O ×2; neighbours 2 Mn at 1.93 Å, 1 Co at 1.97 Å, 3 Li at 2.10–2.19 Å
O ×2; neighbours 2 Mn at 1.92 Å, 1 Co at 1.93 Å, 3 Li at 2.30 Å
O ×2; neighbours 1 Co at 1.84 Å, 5 Li at 1.88–1.99 Å
O ×2; neighbours 3 Co at 1.91–2.00 Å, 3 Li at 2.00–2.07 Å
O ×2; neighbours 2 Co at 1.91 Å, 1 Mn at 1.93 Å, 2 Li at 2.08 Å
O ×2; neighbours 1 Mn at 1.85 Å, 2 Co at 1.96 Å, 3 Li at 2.15 Å
O ×2; neighbours 2 Co at 1.90 Å, 4 Li at 1.90–2.03 Å
O ×2; neighbours 2 Co at 1.92 Å, 1 Mn at 1.95 Å, 3 Li at 2.11–2.21 Å
O ×2; neighbours 2 Co at 1.89 Å, 4 Li at 1.91–2.04 Å
O ×2; neighbours 3 Co at 1.87–1.93 Å, 3 Li at 2.00–2.21 Å
O ×2; neighbours 1 Co at 1.92 Å, 2 Mn at 1.93 Å, 3 Li at 2.13–2.45 Å
O ×2; neighbours 2 Mn at 1.91 Å, 1 Co at 2.06 Å, 3 Li at 2.09–2.14 Å
O ×2; neighbours 1 Co at 1.81 Å, 5 Li at 1.89–2.11 Å
O ×2; neighbours 1 Mn at 1.88 Å, 2 Co at 1.93 Å, 3 Li at 2.18–2.27 Å
Volume 113.8 Å³ per formula unit, formation energy -25.99 eV per formula unit

Li9Co5Mn2O16
Space group C2/m (No. 12), 64 atoms in the conventional cell
Cell: a = 11.377 Å, b = 5.620 Å, c = 9.741 Å, β = 124.71 °
Li ×8; neighbours 6 O at 1.93–2.25 Å
Li ×4; neighbours 6 O at 2.01–2.12 Å
Li ×4; neighbours 6 O at 1.96–2.10 Å
Li ×2; neighbours 6 O at 2.01–2.04 Å
Mn ×2; neighbours 6 O at 1.89–1.91 Å, 2 Mn at 2.81 Å
Mn ×2; neighbours 6 O at 1.90 Å, 2 Mn at 2.81 Å
Co ×8; neighbours 6 O at 1.86–1.99 Å
Co ×2; neighbours 6 O at 1.91–1.93 Å
O ×4; neighbours 1 Mn at 1.89 Å, 2 Co at 1.96 Å, 3 Li at 2.10–2.12 Å
O ×8; neighbours 2 Co at 1.86–1.91 Å, 4 Li at 1.93–2.08 Å
O ×4; neighbours 1 Mn at 1.90 Å, 2 Co at 1.93 Å, 3 Li at 2.11–2.20 Å
O ×4; neighbours 2 Co at 1.89 Å, 4 Li at 1.96–2.04 Å
O ×4; neighbours 3 Co at 1.91–1.93 Å, 3 Li at 2.08 Å
O ×8; neighbours 2 Mn at 1.91 Å, 1 Co at 1.99 Å, 3 Li at 2.09–2.25 Å
Volume 256.0 Å³ per formula unit, formation energy -59.95 eV per formula unit

Li4Co2MnO7
Space group Cm (No. 8), 56 atoms in the conventional cell
Cell: a = 14.777 Å, b = 2.810 Å, c = 12.352 Å, β = 118.19 °
Li ×2; neighbours 6 O at 1.88–2.40 Å
Li ×2; neighbours 6 O at 1.99–2.22 Å
Li ×2; neighbours 6 O at 1.91–2.17 Å
Li ×2; neighbours 6 O at 2.02–2.17 Å
Li ×2; neighbours 6 O at 1.88–2.27 Å
Li ×2; neighbours 6 O at 2.02–2.24 Å
Li ×2; neighbours 6 O at 1.97–2.16 Å
Li ×2; neighbours 6 O at 1.95–2.15 Å
Mn ×2; neighbours 6 O at 1.89–1.92 Å, 2 Mn at 2.81 Å
Mn ×2; neighbours 6 O at 1.74–2.10 Å, 2 Mn at 2.81 Å
Co ×2; neighbours 6 O at 1.89–1.93 Å
Co ×2; neighbours 6 O at 1.88–1.95 Å
Co ×2; neighbours 6 O at 1.86–1.97 Å
Co ×2; neighbours 6 O at 1.90–1.92 Å
O ×2; neighbours 2 Mn at 1.92 Å, 1 Co at 1.95 Å, 3 Li at 2.16–2.27 Å
O ×2; neighbours 1 Mn at 1.74 Å, 5 Li at 1.99–2.12 Å
O ×2; neighbours 3 Co at 1.92–1.97 Å, 3 Li at 1.97–2.08 Å
O ×2; neighbours 3 Co at 1.90–1.92 Å, 3 Li at 2.04–2.40 Å
O ×2; neighbours 3 Mn at 1.91–1.95 Å, 3 Li at 2.22 Å
O ×2; neighbours 2 Co at 1.90 Å, 4 Li at 1.91–2.02 Å
O ×2; neighbours 3 Co at 1.92 Å, 3 Li at 2.05 Å
O ×2; neighbours 2 Mn at 1.89 Å, 4 Li at 2.02–2.15 Å
O ×2; neighbours 3 Co at 1.89–1.93 Å, 3 Li at 1.98–2.09 Å
O ×2; neighbours 3 Co at 1.88–1.91 Å, 3 Li at 2.12–2.24 Å
O ×2; neighbours 3 Mn at 1.92–2.10 Å, 3 Li at 2.13–2.17 Å
O ×2; neighbours 1 Co at 1.86 Å, 5 Li at 1.88–1.97 Å
O ×2; neighbours 3 Co at 1.90–1.92 Å, 3 Li at 2.04–2.17 Å
O ×2; neighbours 1 Mn at 1.89 Å, 2 Co at 1.93 Å, 3 Li at 2.16–2.17 Å
Volume 113.0 Å³ per formula unit, formation energy -26.49 eV per formula unit

Li9Co5Mn2O16
Space group C2/m (No. 12), 64 atoms in the conventional cell
Cell: a = 9.744 Å, b = 5.642 Å, c = 9.536 Å, β = 99.89 °
Li ×4; neighbours 6 O at 1.90–2.23 Å
Li ×8; neighbours 6 O at 1.93–2.30 Å
Li ×4; neighbours 6 O at 1.94–2.28 Å
Li ×2; neighbours 6 O at 2.00 Å
Mn ×4; neighbours 6 O at 1.90–1.92 Å
Co ×4; neighbours 6 O at 1.91 Å
Co ×4; neighbours 6 O at 1.92 Å
Co ×2; neighbours 6 O at 1.91 Å
O ×8; neighbours 2 Mn at 1.92 Å, 1 Co at 1.92 Å, 3 Li at 2.23–2.28 Å
O ×4; neighbours 3 Co at 1.92 Å, 3 Li at 2.01 Å
O ×4; neighbours 1 Mn at 1.90 Å, 2 Co at 1.92 Å, 3 Li at 2.22–2.30 Å
O ×8; neighbours 4 Li at 1.90–2.01 Å, 2 Co at 1.91 Å
O ×4; neighbours 1 Mn at 1.91 Å, 2 Co at 1.92 Å, 3 Li at 2.20–2.22 Å
O ×4; neighbours 4 Li at 1.91–2.00 Å, 2 Co at 1.91 Å
Volume 258.2 Å³ per formula unit, formation energy -59.25 eV per formula unit

Li3CoMn2O6
Space group P-1 (No. 2), 12 atoms in the conventional cell
Cell: a = 2.931 Å, b = 5.888 Å, c = 6.370 Å, α = 103.00 °, β = 102.94 °, γ = 94.55 °
Li ×1; neighbours 6 O at 2.06–2.36 Å
Li ×2; neighbours 6 O at 2.06–2.18 Å
Mn ×2; neighbours 6 O at 1.90–2.24 Å, 1 Mn at 2.80 Å
Co ×1; neighbours 6 O at 1.92–1.96 Å
O ×2; neighbours 1 Mn at 1.94 Å, 2 Co at 1.94–1.96 Å, 3 Li at 2.06–2.36 Å
O ×2; neighbours 2 Mn at 1.90–2.17 Å, 1 Co at 1.92 Å, 3 Li at 2.06–2.12 Å
O ×2; neighbours 3 Mn at 1.92–2.24 Å, 3 Li at 2.06–2.18 Å
Volume 103.4 Å³ per formula unit, formation energy -24.36 eV per formula unit

Li9Co5Mn2O16
Space group Cm (No. 8), 64 atoms in the conventional cell
Cell: a = 15.962 Å, b = 5.618 Å, c = 5.693 Å, β = 91.05 °
Li ×2; neighbours 6 O at 2.01–2.14 Å
Li ×2; neighbours 6 O at 1.90–2.13 Å
Li ×4; neighbours 6 O at 2.02–2.16 Å
Li ×4; neighbours 6 O at 1.98–2.17 Å
Li ×2; neighbours 6 O at 2.03–2.11 Å
Li ×2; neighbours 6 O at 1.96–2.18 Å
Li ×2; neighbours 6 O at 1.94–2.12 Å
Mn ×4; neighbours 6 O at 1.82–1.95 Å, 1 Mn at 2.79 Å
Co ×4; neighbours 6 O at 1.90–1.94 Å
Co ×2; neighbours 6 O at 1.89–1.92 Å
Co ×2; neighbours 6 O at 1.89–1.95 Å
Co ×2; neighbours 6 O at 1.87–1.96 Å
O ×2; neighbours 2 Mn at 1.92 Å, 1 Co at 1.96 Å, 3 Li at 2.09–2.13 Å
O ×2; neighbours 4 Li at 1.90–2.02 Å, 2 Co at 1.90 Å
O ×4; neighbours 1 Mn at 1.82 Å, 1 Co at 1.95 Å, 4 Li at 2.04–2.14 Å
O ×4; neighbours 3 Co at 1.90–1.94 Å, 3 Li at 2.07–2.17 Å
O ×2; neighbours 3 Co at 1.89–1.92 Å, 3 Li at 2.03–2.09 Å
O ×2; neighbours 1 Co at 1.92 Å, 2 Mn at 1.93 Å, 3 Li at 2.13–2.18 Å
O ×2; neighbours 3 Co at 1.89–1.92 Å, 3 Li at 2.01–2.10 Å
O ×2; neighbours 2 Mn at 1.92 Å, 1 Co at 1.95 Å, 3 Li at 2.09–2.13 Å
O ×4; neighbours 2 Co at 1.92 Å, 1 Mn at 1.95 Å, 3 Li at 2.11–2.16 Å
O ×4; neighbours 2 Co at 1.89 Å, 4 Li at 1.96–2.04 Å
O ×2; neighbours 2 Mn at 1.88 Å, 4 Li at 2.03–2.12 Å
O ×2; neighbours 3 Co at 1.87–1.94 Å, 3 Li at 2.03–2.16 Å
Volume 255.2 Å³ per formula unit, formation energy -60.71 eV per formula unit